# Relaxed crystal structures (computed, ±0.05 eV per atom)

### K2LuCPO7
Space group P2_1/m (No. 11), 24 atoms in the conventional cell
Cell: a = 5.606 Å, b = 6.963 Å, c = 9.897 Å, β = 90.15 °
K ×4 at 0.7495 0.4799 0.2818; neighbours 7 O at 2.56–3.36 Å
Lu ×2 at 0.2092 0.7500 0.1256; neighbours 6 O at 2.18–2.28 Å
P ×2 at 0.2856 0.2500 0.0666; neighbours 4 O at 1.53–1.55 Å
C ×2 at 0.2664 0.7500 0.3942; neighbours 3 O at 1.24–1.31 Å
O ×2 at 0.6990 0.2500 0.4819; neighbours 1 C at 1.24 Å, 2 K at 2.56 Å
O ×2 at 0.0559 0.7500 0.3385; neighbours 1 C at 1.30 Å, 1 Lu at 2.28 Å, 2 K at 2.61 Å
O ×2 at 0.4422 0.7500 0.3066; neighbours 1 C at 1.31 Å, 1 Lu at 2.21 Å, 2 K at 2.56 Å
O ×4 at 0.2068 0.0685 0.1419; neighbours 1 P at 1.53 Å, 1 Lu at 2.22 Å, 2 K at 2.94–3.36 Å
O ×2 at 0.8289 0.7500 0.0756; neighbours 1 P at 1.55 Å, 1 Lu at 2.19 Å, 2 K at 2.81 Å
O ×2 at 0.5607 0.2500 0.0523; neighbours 1 P at 1.55 Å, 1 Lu at 2.18 Å, 2 K at 2.97 Å
Volume 193.2 Å³ per formula unit, formation energy −31.84 eV per formula unit

### Na4MgHfSi2SO12
Space group Cc (No. 9), 84 atoms in the conventional cell
Cell: a = 15.401 Å, b = 9.041 Å, c = 8.995 Å, β = 124.56 °
Na ×4 at 0.9590 0.3885 0.2411; neighbours 7 O at 2.38–2.90 Å
Na ×4 at 0.3367 0.4350 0.8980; neighbours 8 O at 2.31–3.02 Å
Na ×4 at 0.2003 0.9372 0.6137; neighbours 7 O at 2.25–2.91 Å
Na ×4 at 0.2503 0.2505 0.4858; neighbours 6 O at 2.34–2.52 Å
Hf ×4 at 0.1051 0.2382 0.6496; neighbours 6 O at 1.94–2.29 Å
Mg ×4 at 0.3967 0.2485 0.3530; neighbours 6 O at 1.99–2.32 Å
Si ×4 at 0.9943 0.0495 0.2528; neighbours 4 O at 1.59–1.66 Å
Si ×4 at 0.3508 0.0999 0.9603; neighbours 4 O at 1.59–1.66 Å
S ×4 at 0.1481 0.5961 0.5380; neighbours 4 O at 1.44–1.49 Å
O ×4 at 0.4270 0.4480 0.2961; neighbours 1 Si at 1.59 Å, 1 Mg at 2.00 Å, 2 Na at 2.31–3.02 Å
O ×4 at 0.5409 0.1349 0.4715; neighbours 1 S at 1.44 Å, 1 Mg at 2.11 Å, 1 Na at 2.81 Å
O ×4 at 0.3421 0.1404 0.1231; neighbours 1 Si at 1.59 Å, 1 Mg at 1.99 Å, 2 Na at 2.25–2.72 Å
O ×4 at 0.0715 0.0597 0.7265; neighbours 1 Si at 1.66 Å, 1 Hf at 1.94 Å, 2 Na at 2.87–2.91 Å
O ×4 at 0.9659 0.3403 0.5084; neighbours 1 Si at 1.66 Å, 1 Hf at 1.99 Å, 2 Na at 2.39–2.98 Å
O ×4 at 0.1683 0.3718 0.8981; neighbours 1 S at 1.49 Å, 1 Hf at 2.22 Å, 1 Na at 2.65 Å
O ×4 at 0.4200 0.3442 0.5836; neighbours 1 Si at 1.60 Å, 1 Mg at 2.08 Å, 3 Na at 2.39–2.45 Å
O ×4 at 0.3380 0.0754 0.4251; neighbours 1 Si at 1.61 Å, 1 Mg at 2.09 Å, 3 Na at 2.34–2.38 Å
O ×4 at 0.2225 0.3252 0.2059; neighbours 1 S at 1.46 Å, 1 Mg at 2.32 Å, 3 Na at 2.40–2.71 Å
O ×4 at 0.0833 0.1524 0.4259; neighbours 1 Si at 1.66 Å, 1 Hf at 2.00 Å, 3 Na at 2.47–2.72 Å
O ×4 at 0.1653 0.4346 0.5719; neighbours 1 S at 1.48 Å, 1 Hf at 2.29 Å, 3 Na at 2.50–2.90 Å
O ×4 at 0.2638 0.1889 0.7717; neighbours 1 Si at 1.66 Å, 1 Hf at 2.08 Å, 3 Na at 2.46–2.57 Å
Volume 257.9 Å³ per formula unit, formation energy −56.80 eV per formula unit

### ZrN
Space group Pm-3m (No. 221), 2 atoms in the conventional cell
Cell: a = 2.813 Å
Zr ×1 at 0.5000 0.5000 0.5000; neighbours 8 N at 2.44 Å
N ×1 at 0.0000 0.0000 0.0000; neighbours 8 Zr at 2.44 Å
Volume 22.3 Å³ per formula unit, formation energy −1.93 eV per formula unit
Same arrangement of atoms: MnS, NpN, ZnO, TlCl

### Al2CO
Space group P-6m2 (No. 187), 4 atoms in the conventional cell
Cell: a = 3.434 Å, c = 4.050 Å
Al ×1 at 0.3333 0.6667 0.5000; neighbours 3 O at 1.98 Å, 2 C at 2.03 Å
Al ×1 at 0.6667 0.3333 0.0000; neighbours 3 C at 1.98 Å, 2 O at 2.03 Å
C ×1 at 0.3333 0.6667 0.0000; neighbours 5 Al at 1.98–2.03 Å
O ×1 at 0.6667 0.3333 0.5000; neighbours 5 Al at 1.98–2.03 Å
Volume 41.4 Å³ per formula unit, formation energy −5.86 eV per formula unit
Same arrangement of atoms: AgInS2

### BaPS3
Space group P2_1/c (No. 14), 20 atoms in the conventional cell
Cell: a = 6.686 Å, b = 7.618 Å, c = 11.848 Å, β = 123.14 °
Ba ×4 at 0.7063 0.9035 0.2483; neighbours 9 S at 3.19–3.54 Å
P ×4 at 0.3902 0.8874 0.4386; neighbours 3 S at 2.02 Å, 1 P at 2.21 Å
S ×4 at 0.1830 0.5222 0.7483; neighbours 1 P at 2.02 Å, 3 Ba at 3.24–3.54 Å
S ×4 at 0.2139 0.6974 0.0226; neighbours 1 P at 2.02 Å, 3 Ba at 3.26–3.33 Å
S ×4 at 0.6304 0.7935 0.9601; neighbours 1 P at 2.02 Å, 3 Ba at 3.19–3.27 Å
Volume 126.3 Å³ per formula unit, formation energy −7.03 eV per formula unit

### MgCu4Ge2O8
Space group P1 (No. 1), 15 atoms in the conventional cell
Cell: a = 4.866 Å, b = 6.142 Å, c = 6.412 Å, α = 102.89 °, β = 94.34 °, γ = 93.71 °
Mg ×1 at 0.5487 0.7984 0.8032; neighbours 4 O at 1.94–2.00 Å
Cu ×1 at 0.9778 0.2865 0.0278; neighbours 2 O at 1.87–1.89 Å, 1 Cu at 2.47 Å
Cu ×1 at 0.0067 0.4739 0.4867; neighbours 6 O at 1.96–2.43 Å
Cu ×1 at 0.0149 0.9725 0.4723; neighbours 4 O at 1.90–1.98 Å
Cu ×1 at 0.3838 0.1187 0.1607; neighbours 3 O at 1.92–2.16 Å, 1 Cu at 2.47 Å
Ge ×1 at 0.5692 0.2585 0.6541; neighbours 4 O at 1.75 Å
Ge ×1 at 0.4604 0.6820 0.2856; neighbours 4 O at 1.73–1.78 Å
O ×1 at 0.2088 0.2642 0.6235; neighbours 1 Ge at 1.75 Å, 2 Cu at 1.98 Å
O ×1 at 0.6763 0.1190 0.8541; neighbours 1 Ge at 1.76 Å, 1 Cu at 1.87 Å, 1 Mg at 1.97 Å
O ×1 at 0.7384 0.5291 0.7137; neighbours 1 Ge at 1.75 Å, 1 Mg at 1.94 Å, 1 Cu at 2.02 Å
O ×1 at 0.8170 0.6767 0.3396; neighbours 1 Ge at 1.75 Å, 2 Cu at 1.96–1.98 Å
O ×1 at 0.3253 0.8063 0.5301; neighbours 1 Ge at 1.78 Å, 2 Cu at 1.94–2.43 Å, 1 Mg at 2.00 Å
O ×1 at 0.3816 0.7980 0.0684; neighbours 1 Ge at 1.73 Å, 1 Cu at 1.93 Å, 1 Mg at 1.94 Å
O ×1 at 0.7071 0.1326 0.4151; neighbours 1 Ge at 1.76 Å, 3 Cu at 1.90–2.41 Å
O ×1 at 0.2675 0.4170 0.2421; neighbours 1 Ge at 1.78 Å, 3 Cu at 1.89–2.08 Å
Volume 185.6 Å³ per formula unit, formation energy −22.27 eV per formula unit

### SrBeH4O4
Space group I4_1/acd (No. 142), 160 atoms in the conventional cell, origin choice 2
Cell: a = 9.468 Å, c = 16.997 Å
Sr ×8 at 0.5000 0.2500 0.1250; neighbours 8 O at 2.54–2.71 Å
Sr ×8 at 0.5000 0.7500 0.1250; neighbours 8 O at 2.56–2.59 Å
Be ×16 at 0.4640 0.0000 0.2500; neighbours 4 O at 1.63 Å
H ×32 at 0.7201 0.3495 0.2328; neighbours 1 O at 0.96 Å
H ×32 at 0.6625 0.0117 0.1808; neighbours 1 O at 0.96 Å
O ×32 at 0.6275 0.3549 0.2554; neighbours 1 H at 0.96 Å, 1 Be at 1.63 Å, 2 Sr at 2.56–2.71 Å
O ×32 at 0.5630 0.0030 0.1711; neighbours 1 H at 0.96 Å, 1 Be at 1.64 Å, 2 Sr at 2.54–2.59 Å
Volume 95.2 Å³ per formula unit, formation energy −20.07 eV per formula unit

### GaBi12O20
Space group I23 (No. 197), 66 atoms in the conventional cell
Cell: a = 10.028 Å
Ga ×2 at 0.5000 0.5000 0.5000; neighbours 4 O at 1.86 Å
Bi ×24 at 0.5100 0.1839 0.6739; neighbours 5 O at 2.06–2.60 Å
O ×24 at 0.6343 0.0158 0.7530; neighbours 3 Bi at 2.06–2.60 Å
O ×8 at 0.8929 0.1071 0.8929; neighbours 1 Ga at 1.86 Å, 3 Bi at 2.49 Å
O ×8 at 0.6896 0.3104 0.6896; neighbours 3 Bi at 2.21 Å
Volume 504.3 Å³ per formula unit, formation energy −40.61 eV per formula unit
Same arrangement of atoms: Bi12GeO20, Bi12TiO20, Bi12AsO20, Bi12RuO20